## Relaxed crystal structures (calculated, ±0.03 eV/atom)

Co2Ni3SbP6O24
Space group P1 (No. 1), 36 atoms in the conventional cell
Cell: a = 8.208 Å, b = 8.304 Å, c = 8.382 Å, α = 118.49 °, β = 91.08 °, γ = 119.18 °
Co ×1 at 0.9995 0.0125 0.0062; neighbours 6 O at 2.00–2.28 Å
Co ×1 at 0.5006 0.0008 0.5008; neighbours 6 O at 2.05–2.18 Å
Ni ×1 at 0.6382 0.7168 0.3598; neighbours 6 O at 1.83–2.09 Å
Ni ×1 at 0.8527 0.2802 0.1409; neighbours 6 O at 1.84–2.07 Å
Ni ×1 at 0.3608 0.2816 0.6383; neighbours 6 O at 1.84–2.11 Å
Sb ×1 at 0.1437 0.7168 0.8601; neighbours 6 O at 1.89–1.99 Å
P ×1 at 0.9618 0.1992 0.7448; neighbours 4 O at 1.50–1.55 Å
P ×1 at 0.5522 0.7930 0.0475; neighbours 4 O at 1.48–1.55 Å
P ×1 at 0.2517 0.4977 0.4544; neighbours 4 O at 1.49–1.55 Å
P ×1 at 0.7425 0.5004 0.5376; neighbours 4 O at 1.48–1.59 Å
P ×1 at 0.4642 0.2155 0.9577; neighbours 4 O at 1.48–1.61 Å
P ×1 at 0.0336 0.7809 0.2526; neighbours 4 O at 1.50–1.61 Å
O ×1 at 0.5126 0.5836 0.8822; neighbours 1 P at 1.48 Å, 1 Ni at 2.00 Å
O ×1 at 0.3005 0.3610 0.4845; neighbours 1 P at 1.49 Å, 1 Ni at 1.86 Å
O ×1 at 0.1234 0.1755 0.6833; neighbours 1 P at 1.50 Å, 1 Ni at 1.84 Å
O ×1 at 0.9417 0.1613 0.9066; neighbours 1 P at 1.53 Å, 1 Co at 2.00 Å, 1 Ni at 2.07 Å
O ×1 at 0.0115 0.4345 0.8216; neighbours 1 P at 1.55 Å, 1 Sb at 1.89 Å
O ×1 at 0.7634 0.0456 0.5860; neighbours 1 P at 1.52 Å, 1 Co at 2.05 Å, 1 Ni at 2.09 Å
O ×1 at 0.7530 0.9872 0.0779; neighbours 1 P at 1.54 Å, 1 Ni at 1.92 Å, 1 Co at 2.06 Å
O ×1 at 0.5509 0.8141 0.2410; neighbours 1 P at 1.55 Å, 1 Ni at 1.86 Å, 1 Co at 2.18 Å
O ×1 at 0.8135 0.3874 0.3909; neighbours 1 P at 1.48 Å, 1 Ni at 1.95 Å
O ×1 at 0.4207 0.6885 0.4481; neighbours 1 P at 1.54 Å, 1 Ni at 1.90 Å, 1 Co at 2.14 Å
O ×1 at 0.9046 0.6746 0.7454; neighbours 1 P at 1.59 Å, 1 Sb at 1.96 Å, 1 Co at 2.28 Å
O ×1 at 0.6129 0.1651 0.9834; neighbours 1 P at 1.51 Å, 1 Ni at 1.84 Å
O ×1 at 0.3925 0.8360 0.0218; neighbours 1 P at 1.55 Å, 1 Sb at 1.91 Å
O ×1 at 0.0857 0.3299 0.2593; neighbours 1 P at 1.54 Å, 1 Ni at 1.89 Å, 1 Co at 2.18 Å
O ×1 at 0.5746 0.3137 0.5516; neighbours 1 P at 1.55 Å, 1 Ni at 1.86 Å, 1 Co at 2.17 Å
O ×1 at 0.1932 0.6270 0.6186; neighbours 1 P at 1.55 Å, 1 Sb at 1.93 Å
O ×1 at 0.4520 0.1849 0.7596; neighbours 1 P at 1.55 Å, 1 Ni at 1.89 Å, 1 Co at 2.16 Å
O ×1 at 0.2509 0.0197 0.9264; neighbours 1 P at 1.61 Å, 1 Sb at 1.97 Å, 1 Co at 2.16 Å
O ×1 at 0.2358 0.9497 0.4088; neighbours 1 P at 1.53 Å, 1 Co at 2.06 Å, 1 Ni at 2.11 Å
O ×1 at 0.9857 0.5519 0.1686; neighbours 1 P at 1.50 Å, 1 Ni at 1.85 Å
O ×1 at 0.0597 0.8304 0.0873; neighbours 1 P at 1.61 Å, 1 Sb at 1.99 Å, 1 Co at 2.17 Å
O ×1 at 0.8761 0.8180 0.3084; neighbours 1 P at 1.50 Å, 1 Ni at 1.87 Å
O ×1 at 0.6954 0.6465 0.5205; neighbours 1 P at 1.50 Å, 1 Ni at 1.83 Å
O ×1 at 0.4881 0.4183 0.1176; neighbours 1 P at 1.48 Å, 1 Ni at 1.98 Å
Volume 414.1 Å³ per formula unit, formation energy -1.907 eV/atom

CoNi2Ti3P6O24
Space group R3 (No. 146), 108 atoms in the conventional cell
Cell: a = 8.511 Å, c = 20.259 Å
Ti ×3 at 0.6667 0.3333 0.4760; neighbours 6 O at 1.87–2.02 Å
Ti ×3 at 0.6667 0.3333 0.6875; neighbours 6 O at 1.85–2.00 Å
Ti ×3 at 0.6667 0.3333 0.9790; neighbours 6 O at 1.85–2.06 Å
Co ×3 at 0.6667 0.3333 0.1920; neighbours 6 O at 1.98–2.11 Å
Ni ×3 at 0.6667 0.3333 0.3313; neighbours 6 O at 2.08–2.12 Å
Ni ×3 at 0.6667 0.3333 0.8315; neighbours 6 O at 2.12–2.14 Å
P ×9 at 0.3363 0.3720 0.9163; neighbours 4 O at 1.51–1.54 Å
P ×9 at 0.2967 0.9988 0.7519; neighbours 4 O at 1.47–1.55 Å
O ×9 at 0.4658 0.3029 0.6418; neighbours 1 P at 1.53 Å, 1 Ti at 1.85 Å
O ×9 at 0.3144 0.8282 0.7405; neighbours 1 P at 1.55 Å, 1 Ti at 2.02 Å, 1 Ni at 2.12 Å
O ×9 at 0.2055 0.9973 0.8140; neighbours 1 P at 1.47 Å, 1 Co at 1.98 Å
O ×9 at 0.4923 0.1636 0.7546; neighbours 1 P at 1.55 Å, 1 Ti at 2.00 Å, 1 Ni at 2.14 Å
O ×9 at 0.3302 0.4742 0.8545; neighbours 1 P at 1.54 Å, 1 Ti at 1.87 Å
O ×9 at 0.1678 0.1928 0.9295; neighbours 1 P at 1.51 Å, 1 Ni at 2.08 Å, 1 Co at 2.11 Å
O ×9 at 0.5044 0.3504 0.9074; neighbours 1 P at 1.54 Å, 1 Ti at 2.06 Å, 1 Ni at 2.12 Å
O ×9 at 0.4806 0.1413 0.0237; neighbours 1 P at 1.55 Å, 1 Ti at 1.85 Å
Volume 423.6 Å³ per formula unit, formation energy -2.523 eV/atom

Co2NiTi3P6O24
Space group R3 (No. 146), 108 atoms in the conventional cell
Cell: a = 8.505 Å, c = 20.393 Å
Ti ×3 at 0.3333 0.6667 0.5239; neighbours 6 O at 1.87–2.02 Å
Ti ×3 at 0.3333 0.6667 0.3125; neighbours 6 O at 1.85–2.00 Å
Ti ×3 at 0.3333 0.6667 0.0208; neighbours 6 O at 1.85–2.06 Å
Co ×3 at 0.3333 0.6667 0.6688; neighbours 6 O at 2.10–2.16 Å
Co ×3 at 0.3333 0.6667 0.1685; neighbours 6 O at 2.14–2.16 Å
Ni ×3 at 0.3333 0.6667 0.8076; neighbours 6 O at 1.96–2.08 Å
P ×9 at 0.7054 0.7047 0.2478; neighbours 4 O at 1.47–1.55 Å
P ×9 at 0.6647 0.0366 0.0839; neighbours 4 O at 1.51–1.54 Å
O ×9 at 0.5324 0.8401 0.3581; neighbours 1 P at 1.53 Å, 1 Ti at 1.85 Å
O ×9 at 0.6881 0.5161 0.2582; neighbours 1 P at 1.55 Å, 1 Ti at 2.02 Å, 1 Co at 2.16 Å
O ×9 at 0.7960 0.7973 0.1864; neighbours 1 P at 1.47 Å, 1 Ni at 1.96 Å
O ×9 at 0.5092 0.6728 0.2461; neighbours 1 P at 1.55 Å, 1 Ti at 2.00 Å, 1 Co at 2.16 Å
O ×9 at 0.6693 0.1441 0.1452; neighbours 1 P at 1.54 Å, 1 Ti at 1.87 Å
O ×9 at 0.8333 0.0248 0.0723; neighbours 1 P at 1.51 Å, 1 Ni at 2.08 Å, 1 Co at 2.10 Å
O ×9 at 0.4955 0.8474 0.0917; neighbours 1 P at 1.54 Å, 1 Ti at 2.06 Å, 1 Co at 2.14 Å
O ×9 at 0.5195 0.6615 0.9763; neighbours 1 P at 1.55 Å, 1 Ti at 1.85 Å
Volume 425.9 Å³ per formula unit, formation energy -2.535 eV/atom